## Crystal structure (calculated, ±0.03 eV per atom)

### Li2Mn3NbO8
Space group P-1 (No. 2), 14 atoms in the conventional cell
Cell: a = 5.750 Å, b = 5.959 Å, c = 5.972 Å, α = 118.40 °, β = 117.94 °, γ = 91.31 °
Li ×2 at 0.1306 0.3900 0.2710
Mn ×1 at 0.0000 0.0000 0.5000
Mn ×1 at 0.5000 0.0000 0.0000
Mn ×1 at 0.5000 0.0000 0.5000
Nb ×1 at 0.5000 0.5000 0.0000
O ×2 at 0.2695 0.8098 0.5467
O ×2 at 0.2568 0.2724 0.9994
O ×2 at 0.2725 0.2384 0.5348
O ×2 at 0.7225 0.2500 0.0090
Volume 150.9 Å³ per formula unit, formation energy −32.23 eV per formula unit